## Crystal structures (computed, ±0.05 eV per atom)

### Na3LiMo2H12O14
Space group R3c (No. 161), 192 atoms in the conventional cell
Cell: a = 8.654 Å, c = 30.852 Å
Na ×18 at 0.4069 0.2968 0.0619; neighbours 6 O at 2.37–2.51 Å
Li ×6 at 0.3333 0.6667 0.1598; neighbours 4 O at 1.89–1.93 Å
Mo ×6 at 0.3333 0.6667 0.0422; neighbours 4 O at 1.74–1.78 Å
Mo ×6 at 0.0000 0.0000 0.1271; neighbours 4 O at 1.76 Å
H ×18 at 0.6393 0.8893 0.1534; neighbours 1 O at 0.98 Å
H ×18 at 0.4052 0.4549 0.1864; neighbours 1 O at 0.98 Å
H ×18 at 0.0166 0.3442 0.0989; neighbours 1 O at 0.97 Å
H ×18 at 0.6330 0.5314 0.1319; neighbours 1 O at 0.98 Å
O ×6 at 0.3333 0.6667 0.0984; neighbours 1 Mo at 1.74 Å, 1 Li at 1.89 Å
O ×18 at 0.3004 0.4596 0.0225; neighbours 1 Mo at 1.78 Å, 1 Na at 2.37 Å
O ×6 at 0.0000 0.0000 0.1842; neighbours 1 Mo at 1.76 Å, 3 Na at 2.51 Å
O ×18 at 0.0686 0.8499 0.1085; neighbours 1 Mo at 1.77 Å, 1 Na at 2.44 Å
O ×18 at 0.5649 0.8515 0.1795; neighbours 2 H at 0.98 Å, 1 Li at 1.93 Å, 1 Na at 2.45 Å
O ×18 at 0.6330 0.5507 0.1007; neighbours 2 H at 0.97 Å, 2 Na at 2.39–2.41 Å
Volume 333.5 Å³ per formula unit, formation energy −51.22 eV per formula unit

---

### Y2ScN3
Space group C2/c (No. 15), 48 atoms in the conventional cell
Cell: a = 5.864 Å, b = 10.586 Å, c = 11.875 Å, β = 97.05 °
Y ×8 at 0.7263 0.2941 0.3654; neighbours 5 N at 2.25–2.60 Å
Y ×8 at 0.7951 0.1183 0.0772; neighbours 6 N at 2.25–2.85 Å
Sc ×8 at 0.7798 0.4972 0.1626; neighbours 4 N at 2.02–2.10 Å
N ×4 at 0.5000 0.1312 0.2500; neighbours 2 Sc at 2.10 Å, 4 Y at 2.48–2.85 Å
N ×8 at 0.8810 0.3243 0.1057; neighbours 1 Sc at 2.06 Å, 3 Y at 2.25–2.37 Å
N ×8 at 0.6714 0.3920 0.5278; neighbours 1 Sc at 2.02 Å, 4 Y at 2.25–2.72 Å
N ×4 at 0.5000 0.4720 0.2500; neighbours 2 Sc at 2.06 Å, 4 Y at 2.60–2.73 Å
Volume 91.4 Å³ per formula unit, formation energy −9.51 eV per formula unit

---

### CaH16O10
Space group P1 (No. 1), 54 atoms in the conventional cell
Cell: a = 6.063 Å, b = 6.137 Å, c = 11.315 Å, α = 82.02 °, β = 87.36 °, γ = 88.70 °
Ca ×1 at 0.0311 0.0880 0.5321; neighbours 7 O at 2.33–2.45 Å
Ca ×1 at 0.9790 0.9655 0.9941; neighbours 8 O at 2.44–2.55 Å
H ×1 at 0.7290 0.6470 0.3728; neighbours 1 O at 1.02 Å
H ×1 at 0.9604 0.7829 0.3532; neighbours 1 O at 0.97 Å
H ×1 at 0.0592 0.4668 0.3612; neighbours 1 O at 0.97 Å
H ×1 at 0.3052 0.4375 0.4011; neighbours 1 O at 1.00 Å
H ×1 at 0.2517 0.9784 0.3100; neighbours 1 O at 0.97 Å
H ×1 at 0.3396 0.7785 0.4006; neighbours 1 O at 1.00 Å
H ×1 at 0.7750 0.1739 0.3028; neighbours 1 O at 0.97 Å
H ×1 at 0.6517 0.2902 0.4006; neighbours 1 O at 0.98 Å
H ×1 at 0.0407 0.5859 0.8526; neighbours 1 O at 0.97 Å
H ×1 at 0.2741 0.6158 0.8974; neighbours 1 O at 1.01 Å
H ×1 at 0.7138 0.3648 0.9026; neighbours 1 O at 1.00 Å
H ×1 at 0.8066 0.2681 0.7904; neighbours 1 O at 0.97 Å
H ×1 at 0.7454 0.8182 0.7829; neighbours 1 O at 0.97 Å
H ×1 at 0.6178 0.7056 0.8974; neighbours 1 O at 1.00 Å
H ×1 at 0.4291 0.0394 0.8607; neighbours 1 O at 0.97 Å
H ×1 at 0.3674 0.2626 0.9047; neighbours 1 O at 1.00 Å
H ×1 at 0.2000 0.2928 0.7280; neighbours 1 O at 0.98 Å
H ×1 at 0.2962 0.4378 0.6134; neighbours 1 O at 1.00 Å
H ×1 at 0.7391 0.6807 0.5935; neighbours 1 O at 1.00 Å
H ×1 at 0.9744 0.6167 0.6391; neighbours 1 O at 0.98 Å
H ×1 at 0.6356 0.3396 0.6106; neighbours 1 O at 1.01 Å
H ×1 at 0.5837 0.0917 0.6508; neighbours 1 O at 0.97 Å
H ×1 at 0.2726 0.8365 0.7209; neighbours 1 O at 0.98 Å
H ×1 at 0.4009 0.7823 0.6054; neighbours 1 O at 1.00 Å
H ×1 at 0.6886 0.2985 0.1111; neighbours 1 O at 1.00 Å
H ×1 at 0.9334 0.3483 0.1230; neighbours 1 O at 0.97 Å
H ×1 at 0.0412 0.6241 0.1909; neighbours 1 O at 0.97 Å
H ×1 at 0.2372 0.5510 0.1041; neighbours 1 O at 1.01 Å
H ×1 at 0.3296 0.2009 0.1192; neighbours 1 O at 0.99 Å
H ×1 at 0.4011 0.9590 0.1264; neighbours 1 O at 0.98 Å
H ×1 at 0.7112 0.7858 0.1913; neighbours 1 O at 0.98 Å
H ×1 at 0.5877 0.6647 0.1013; neighbours 1 O at 1.00 Å
O ×1 at 0.5152 0.5657 0.4309; neighbours 1 O at 1.48 Å
O ×1 at 0.4822 0.4764 0.9467; neighbours 1 O at 1.49 Å
O ×1 at 0.5198 0.5640 0.5620; neighbours 1 O at 1.48 Å
O ×1 at 0.4688 0.4426 0.0797; neighbours 1 O at 1.49 Å
O ×1 at 0.8663 0.6852 0.3183; neighbours 2 H at 0.97–1.02 Å
O ×1 at 0.1724 0.3562 0.3841; neighbours 2 H at 0.97–1.00 Å, 1 Ca at 2.33 Å
O ×1 at 0.2209 0.8935 0.3881; neighbours 2 H at 0.97–1.00 Å, 1 Ca at 2.39 Å
O ×1 at 0.7425 0.1609 0.3885; neighbours 2 H at 0.97 Å, 1 Ca at 2.43 Å
O ×1 at 0.1460 0.7002 0.8588; neighbours 2 H at 0.97–1.01 Å, 1 Ca at 2.55 Å
O ×1 at 0.8513 0.3036 0.8670; neighbours 2 H at 0.97–1.00 Å, 1 Ca at 2.48 Å
O ×1 at 0.6898 0.8452 0.8615; neighbours 2 H at 0.97–1.00 Å, 1 Ca at 2.55 Å
O ×1 at 0.3030 0.1368 0.8712; neighbours 2 H at 0.97–1.00 Å, 1 Ca at 2.52 Å
O ×1 at 0.1585 0.3637 0.6493; neighbours 2 H at 0.98–1.00 Å, 1 Ca at 2.45 Å
O ×1 at 0.8740 0.7428 0.6237; neighbours 2 H at 0.98–1.00 Å, 1 Ca at 2.42 Å
O ×1 at 0.7049 0.1949 0.6447; neighbours 2 H at 0.97–1.01 Å, 1 Ca at 2.43 Å
O ×1 at 0.3333 0.9065 0.6436; neighbours 2 H at 0.98–1.00 Å, 1 Ca at 2.43 Å
O ×1 at 0.8337 0.2243 0.1308; neighbours 2 H at 0.97–1.00 Å, 1 Ca at 2.49 Å
O ×1 at 0.0827 0.6139 0.1081; neighbours 2 H at 0.97–1.01 Å, 1 Ca at 2.44 Å
O ×1 at 0.2692 0.0509 0.1370; neighbours 2 H at 0.98 Å, 1 Ca at 2.55 Å
O ×1 at 0.6486 0.8107 0.1125; neighbours 2 H at 0.98–1.00 Å, 1 Ca at 2.49 Å
Volume 208.2 Å³ per formula unit, formation energy −33.11 eV per formula unit

---

### VRu3
Space group P-6m2 (No. 187), 4 atoms in the conventional cell
Cell: a = 2.695 Å, c = 8.590 Å
V ×1 at 0.0000 0.0000 0.0000; neighbours 6 Ru at 2.67 Å, 6 V at 2.70 Å
Ru ×1 at 0.0000 0.0000 0.5000; neighbours 12 Ru at 2.64–2.70 Å
Ru ×2 at 0.3333 0.6667 0.2522; neighbours 9 Ru at 2.64–2.70 Å, 3 V at 2.67 Å
Volume 54.0 Å³ per formula unit, formation energy −0.07 eV per formula unit
Same arrangement of atoms: MgPb3, Mg3Sn

## MoH8N2O4 polymorphs (±2 kcal/mol)

1) P2_1/c, 132.2 Å³ per formula unit, energy above the lowest 0.0 kcal/mol; a = 6.218 Å, b = 7.737 Å, c = 11.927 Å, β = 112.8 °
   Mo: 4 O at 1.77 Å
   H: 1 N at 1.03 Å
   N: 4 H at 1.03 Å
   O: 1 Mo at 1.77 Å

2) C2/m, 140.9 Å³ per formula unit, energy above the lowest 1.1 kcal/mol; a = 12.623 Å, b = 6.549 Å, c = 7.685 Å, β = 117.5 °
   Mo: 4 O at 1.76 Å
   H: 1 N at 1.03 Å
   N: 4 H at 1.03 Å
   O: 1 Mo at 1.76 Å

3) C2/m, 147.7 Å³ per formula unit, energy above the lowest 17.3 kcal/mol; a = 12.026 Å, b = 7.090 Å, c = 7.686 Å, β = 115.6 °
   Mo: 4 O at 1.74–1.96 Å, 1 N at 2.37 Å
   H: 0 to 1 N at 1.02–1.04 Å, 0 to 1 O at 0.96 Å
   N: 3 to 4 H at 1.02–1.04 Å, 0 to 1 Mo at 2.37 Å
   O: 1 Mo at 1.74–1.96 Å, 0 to 1 H at 0.96 Å

## MoH4O5 polymorphs (±6 kJ/mol)

a) P2_1/c, 93.8 Å³ per formula unit, energy above the lowest 0.0 kJ/mol
   Mo: 6 O at 1.70–2.28 Å
   H: 1 O at 0.97–0.99 Å
   O: 0 to 2 Mo at 1.70–2.28 Å, 0 to 2 H at 0.97–0.99 Å

b) Pc, 102.3 Å³ per formula unit, energy above the lowest 60.1 kJ/mol
   Mo: 6 O at 1.71–2.31 Å
   H: 1 O at 0.97–0.99 Å
   O: 0 to 2 Mo at 1.71–2.31 Å, 0 to 2 H at 0.97–0.99 Å

c) P1, 102.6 Å³ per formula unit, energy above the lowest 55.8 kJ/mol
   Mo: 6 O at 1.72–2.30 Å
   H: 1 O at 0.97–0.99 Å
   O: 0 to 2 Mo at 1.72–2.30 Å, 0 to 2 H at 0.97–0.99 Å

d) Cmc2_1, 94.6 Å³ per formula unit, energy above the lowest 89.8 kJ/mol
   Mo: 6 O at 1.70–2.37 Å
   H: 1 O at 0.97–1.00 Å
   O: 0 to 2 Mo at 1.70–2.37 Å, 0 to 2 H at 0.97–1.00 Å

## NaMn2Mo2H3O10 polymorphs (±7 meV/atom)

A) Cm, 213.2 Å³ per formula unit, relative energy 0 meV/atom
   Na: 6 O at 2.48–2.56 Å
   Mn: 6 O at 2.08–2.21 Å
   Mo: 4 O at 1.73–1.82 Å
   H: 1 O at 0.97–1.03 Å
   O: 0 to 1 Mo at 1.73–1.82 Å, 0 to 1 Na at 2.48–2.56 Å, 0 to 2 Mn at 2.08–2.21 Å, 0 to 2 H at 0.97–1.03 Å

B) P1, 229.1 Å³ per formula unit, relative energy 73 meV/atom
   Na: 6 O at 2.30–2.85 Å
   Mn: 5 to 6 O at 2.05–2.41 Å
   Mo: 4 O at 1.75–1.79 Å
   H: 1 O at 0.96–0.98 Å
   O: 0 to 1 Mo at 1.75–1.79 Å, 1 to 2 Mn at 2.05–2.41 Å, 0 to 2 H at 0.96–0.98 Å, 0 to 1 Na at 2.30–2.85 Å